Average voltages against Li, lowest structures at 0 K (calculated, ±0.14 V)

composition without Li,step,Li per unit of it,voltage against Li metal (V)
NiRhF6,NiRhF6 to LiNiRhF6,0 to 1,5.96
Rb2CoF6,Rb2CoF6 to Rb2LiCoF6,0 to 1,5.81
Rb2MnF6,Rb2MnF6 to Rb2LiMnF6,0 to 1,4.47
Rb2NbF6,Rb2NbF6 to Rb2LiNbF6,0 to 1,1.66

* * *

composition without Li	step	Li per unit of it	voltage against Li metal (V)
Sb2F7	Sb2F7 to LiSb2F7	0 to 1	4.01
SrCrF6	SrCrF6 to LiSrCrF6	0 to 1	5.68
SrNiF6	SrNiF6 to LiSrNiF6	0 to 1	5.93
TiF6	Li2TiF6 to Li3TiF6	2 to 3	2.85

* * *

Average voltages against Li, lowest structures at 0 K (±0.13 V)

composition without Li: V2F7, WF6
step: V2F7 to LiV2F7, WF6 to LiWF6
Li per unit of it: 0 to 1, 0 to 1
voltage against Li metal (V): 4.85, 3.25

* * *

Average voltages against Li, lowest structures at 0 K (±0.16 V)

| composition without Li | step | Li per unit of it | voltage against Li metal (V) |
| --- | --- | --- | --- |
| CrVP2O8F2 | LiCrVP2O8F2 to Li2CrVP2O8F2 | 1 to 2 | 4.30 |
| CrVP2O8F2 | Li2CrVP2O8F2 to Li3CrVP2O8F2 | 2 to 3 | 1.69 |
| FePO4F | LiFePO4F to Li2FePO4F | 1 to 2 | 3.12 |
| FeVP2O8F2 | LiFeVP2O8F2 to Li2FeVP2O8F2 | 1 to 2 | 4.27 |
| FeVP2O8F2 | Li2FeVP2O8F2 to Li3FeVP2O8F2 | 2 to 3 | 2.72 |
| MnPO4F | LiMnPO4F to Li2MnPO4F | 1 to 2 | 3.76 |

* * *

composition without Li: MnVP2O8F2, MnVP2O8F2
step: LiMnVP2O8F2 to Li2MnVP2O8F2, Li2MnVP2O8F2 to Li3MnVP2O8F2
Li per unit of it: 1 to 2, 2 to 3
voltage against Li metal (V): 4.20, 3.30

* * *

Average voltages against Li, lowest structures at 0 K (±0.13 V)

composition without Li,step,Li per unit of it,voltage against Li metal (V)
SbPO2F6,SbPO2F6 to Li2SbPO2F6,0 to 2,3.76